# Relaxed crystal structures (calculated, ±3 kJ/mol per atom)

### FeO2
Space group Pnma (No. 62), 24 atoms in the conventional cell
Cell: a = 8.772 Å, b = 2.773 Å, c = 10.751 Å
Fe ×4 at 0.9073 0.2500 0.6015; neighbours 6 O at 1.85–2.12 Å
Fe ×4 at 0.0474 0.7500 0.8782; neighbours 6 O at 1.85–2.15 Å
O ×4 at 0.4195 0.2500 0.5762; neighbours 3 Fe at 1.85–2.15 Å
O ×4 at 0.5386 0.2500 0.2064; neighbours 3 Fe at 1.85–2.00 Å
O ×4 at 0.1219 0.2500 0.5104; neighbours 3 Fe at 1.85–2.12 Å
O ×4 at 0.3154 0.7500 0.3519; neighbours 3 Fe at 1.86–2.02 Å
Volume 32.7 Å³ per formula unit, formation energy -347 kJ/mol

---

### Fe15O16
Space group P-1 (No. 2), 31 atoms in the conventional cell
Cell: a = 6.026 Å, b = 6.032 Å, c = 10.743 Å, α = 73.71 °, β = 73.78 °, γ = 60.32 °
Fe ×1 at 0.5000 0.5000 0.5000; neighbours 6 O at 2.09–2.25 Å
Fe ×1 at 0.0000 0.0000 0.0000; neighbours 6 O at 2.05–2.18 Å
Fe ×2 at 0.2505 0.7416 0.2540; neighbours 6 O at 2.00–2.26 Å
Fe ×2 at 0.7500 0.2509 0.2541; neighbours 6 O at 2.00–2.28 Å
Fe ×2 at 0.7437 0.7518 0.2537; neighbours 6 O at 2.01–2.27 Å
Fe ×2 at 0.8197 0.8201 0.5329; neighbours 4 O at 1.86–1.93 Å, 1 Fe at 2.43 Å
Fe ×2 at 0.2526 0.2528 0.2281; neighbours 6 O at 2.04–2.40 Å, 1 Fe at 2.43 Å
Fe ×1 at 0.0000 0.5000 0.0000; neighbours 6 O at 2.05–2.27 Å
Fe ×1 at 0.5000 0.0000 0.0000; neighbours 6 O at 2.06–2.26 Å
Fe ×1 at 0.5000 0.5000 0.0000; neighbours 6 O at 2.06–2.25 Å
O ×2 at 0.8842 0.8843 0.3496; neighbours 4 Fe at 1.86–2.01 Å
O ×2 at 0.3816 0.3808 0.8585; neighbours 6 Fe at 2.07–2.27 Å
O ×2 at 0.6162 0.1440 0.1203; neighbours 6 Fe at 2.04–2.27 Å
O ×2 at 0.1066 0.6313 0.6264; neighbours 5 Fe at 1.92–2.24 Å
O ×2 at 0.1181 0.6169 0.1202; neighbours 6 Fe at 2.04–2.26 Å
O ×2 at 0.6334 0.1057 0.6269; neighbours 5 Fe at 1.92–2.25 Å
O ×2 at 0.1369 0.1115 0.1142; neighbours 6 Fe at 2.05–2.28 Å
O ×2 at 0.6251 0.6275 0.6166; neighbours 5 Fe at 1.93–2.40 Å
Volume 320.9 Å³ per formula unit, formation energy -4133 kJ/mol

---

### Fe14O15
Space group P-1 (No. 2), 29 atoms in the conventional cell
Cell: a = 6.769 Å, b = 6.771 Å, c = 7.965 Å, α = 114.80 °, β = 114.99 °, γ = 90.02 °
Fe ×2 at 0.8054 0.6180 0.9990; neighbours 6 O at 2.00–2.22 Å
Fe ×2 at 0.6200 0.1947 0.0027; neighbours 6 O at 2.01–2.23 Å
Fe ×2 at 0.5442 0.7450 0.6742; neighbours 6 O at 2.02–2.27 Å
Fe ×2 at 0.3332 0.3359 0.6769; neighbours 6 O at 2.02–2.07 Å
Fe ×2 at 0.9300 0.5417 0.6751; neighbours 6 O at 2.03–2.23 Å
Fe ×2 at 0.7434 0.1313 0.6773; neighbours 6 O at 2.04–2.23 Å
Fe ×2 at 0.1351 0.9297 0.6759; neighbours 6 O at 2.06–2.22 Å
O ×1 at 0.5000 0.5000 0.0000; neighbours 6 Fe at 2.07–2.23 Å
O ×2 at 0.6714 0.8789 0.9874; neighbours 5 Fe at 2.00–2.17 Å
O ×2 at 0.8901 0.3270 0.0095; neighbours 5 Fe at 2.01–2.14 Å
O ×2 at 0.8263 0.8310 0.6397; neighbours 5 Fe at 2.03–2.17 Å
O ×2 at 0.6136 0.4108 0.6548; neighbours 6 Fe at 2.06–2.27 Å
O ×2 at 0.2338 0.6102 0.6527; neighbours 6 Fe at 2.03–2.22 Å
O ×2 at 0.4202 0.0430 0.6675; neighbours 6 Fe at 2.05–2.23 Å
O ×2 at 0.0441 0.2363 0.6658; neighbours 6 Fe at 2.02–2.21 Å
Volume 293.3 Å³ per formula unit, formation energy -3958 kJ/mol

---

### Fe8O9
Space group P-1 (No. 2), 17 atoms in the conventional cell
Cell: a = 5.192 Å, b = 5.196 Å, c = 6.684 Å, α = 75.21 °, β = 82.29 °, γ = 79.48 °
Fe ×2 at 0.2196 0.1035 0.5783; neighbours 6 O at 2.01–2.22 Å
Fe ×2 at 0.1039 0.5658 0.7938; neighbours 6 O at 2.09–2.23 Å
Fe ×2 at 0.4590 0.2088 0.1089; neighbours 6 O at 2.08–2.20 Å
Fe ×2 at 0.3130 0.6698 0.3309; neighbours 6 O at 1.99–2.11 Å
O ×2 at 0.3520 0.1925 0.8175; neighbours 5 Fe at 2.01–2.12 Å
O ×2 at 0.1333 0.0602 0.2954; neighbours 5 Fe at 2.04–2.14 Å
O ×2 at 0.5555 0.2922 0.3946; neighbours 6 Fe at 2.11–2.22 Å
O ×2 at 0.2378 0.6001 0.0666; neighbours 5 Fe at 1.99–2.12 Å
O ×1 at 0.0000 0.5000 0.5000; neighbours 6 Fe at 2.05–2.23 Å
Volume 170.7 Å³ per formula unit, formation energy -2396 kJ/mol

---

### FeO2
Space group P3m1 (No. 156), 36 atoms in the conventional cell
Cell: a = 5.648 Å, c = 13.865 Å
Fe ×3 at 0.3239 0.1619 0.1663; neighbours 6 O at 1.80–1.97 Å
Fe ×3 at 0.9888 0.4944 0.4988; neighbours 6 O at 1.79–1.97 Å
Fe ×1 at 0.3333 0.6667 0.6624; neighbours 6 O at 1.83–1.90 Å
Fe ×1 at 0.3333 0.6667 0.2854; neighbours 4 O at 1.84–1.94 Å
Fe ×3 at 0.6669 0.8334 0.8304; neighbours 6 O at 1.88–1.90 Å
Fe ×1 at 0.6667 0.3333 0.9540; neighbours 4 O at 1.84–1.91 Å
O ×3 at 0.6936 0.8468 0.0994; neighbours 2 Fe at 1.80 Å
O ×1 at 0.0000 0.0000 0.2399; neighbours 3 Fe at 1.88 Å
O ×3 at 0.3512 0.1756 0.4359; neighbours 2 Fe at 1.79 Å
O ×3 at 0.5105 0.4895 0.2409; neighbours 3 Fe at 1.84–1.91 Å
O ×1 at 0.6667 0.3333 0.5726; neighbours 3 Fe at 1.88 Å
O ×1 at 0.6667 0.3333 0.0920; neighbours 4 Fe at 1.91–1.97 Å
O ×3 at 0.0386 0.5193 0.7519; neighbours 3 Fe at 1.89 Å
O ×3 at 0.1872 0.8128 0.5804; neighbours 3 Fe at 1.83–1.94 Å
O ×1 at 0.3333 0.6667 0.9003; neighbours 3 Fe at 1.90 Å
O ×1 at 0.3333 0.6667 0.4255; neighbours 4 Fe at 1.94–1.97 Å
O ×3 at 0.8399 0.1601 0.9015; neighbours 3 Fe at 1.84–1.88 Å
O ×1 at 0.0000 0.0000 0.7619; neighbours 3 Fe at 1.89 Å
Volume 31.9 Å³ per formula unit, formation energy -332 kJ/mol

---

### Fe8O9
Space group P-1 (No. 2), 34 atoms in the conventional cell
Cell: a = 6.049 Å, b = 6.688 Å, c = 9.027 Å, α = 102.69 °, β = 90.37 °, γ = 102.63 °
Fe ×2 at 0.3351 0.8253 0.7203; neighbours 6 O at 2.07–2.21 Å
Fe ×2 at 0.6734 0.1548 0.6121; neighbours 6 O at 1.96–2.10 Å
Fe ×1 at 0.0000 0.5000 0.5000; neighbours 6 O at 2.05–2.22 Å
Fe ×2 at 0.1626 0.1615 0.6128; neighbours 6 O at 2.03–2.23 Å
Fe ×2 at 0.4943 0.4902 0.1700; neighbours 6 O at 2.03–2.21 Å
Fe ×1 at 0.5000 0.5000 0.5000; neighbours 6 O at 2.05–2.17 Å
Fe ×2 at 0.0140 0.4807 0.1675; neighbours 6 O at 2.01–2.23 Å
Fe ×2 at 0.3349 0.8401 0.0617; neighbours 6 O at 2.00–2.11 Å
Fe ×2 at 0.8423 0.8355 0.0593; neighbours 6 O at 2.09–2.22 Å
O ×2 at 0.7243 0.4731 0.6611; neighbours 5 Fe at 2.03–2.22 Å
O ×2 at 0.1034 0.8436 0.5449; neighbours 5 Fe at 1.96–2.19 Å
O ×2 at 0.2347 0.4866 0.6601; neighbours 6 Fe at 2.05–2.19 Å
O ×2 at 0.4365 0.1588 0.4492; neighbours 5 Fe at 2.01–2.23 Å
O ×2 at 0.0899 0.8088 0.2115; neighbours 5 Fe at 2.02–2.22 Å
O ×2 at 0.4203 0.1565 0.0916; neighbours 5 Fe at 2.02–2.21 Å
O ×2 at 0.5690 0.8371 0.2225; neighbours 6 Fe at 2.03–2.22 Å
O ×2 at 0.7377 0.4906 0.0065; neighbours 6 Fe at 2.09–2.23 Å
O ×2 at 0.8918 0.1688 0.1038; neighbours 5 Fe at 2.00–2.19 Å
Volume 173.5 Å³ per formula unit, formation energy -2392 kJ/mol

---

### FePO4
Space group Pna2_1 (No. 33), 24 atoms in the conventional cell
Cell: a = 10.212 Å, b = 5.089 Å, c = 7.051 Å
Fe ×4 at 0.1548 0.1842 0.7875; neighbours 4 O at 1.85 Å
P ×4 at 0.9074 0.3183 0.0383; neighbours 4 O at 1.53 Å
O ×4 at 0.3637 0.3360 0.2134; neighbours 1 P at 1.53 Å, 1 Fe at 1.86 Å
O ×4 at 0.3898 0.8886 0.0800; neighbours 1 P at 1.53 Å, 1 Fe at 1.85 Å
O ×4 at 0.1743 0.7551 0.3642; neighbours 1 P at 1.53 Å, 1 Fe at 1.86 Å
O ×4 at 0.9489 0.7400 0.4965; neighbours 1 P at 1.53 Å, 1 Fe at 1.86 Å
Volume 91.6 Å³ per formula unit, formation energy -1258 kJ/mol

---

### FeP2O7
Space group P2_1/c (No. 14), 40 atoms in the conventional cell
Cell: a = 6.840 Å, b = 8.017 Å, c = 9.280 Å, β = 112.09 °
Fe ×4 at 0.7111 0.5020 0.2567; neighbours 6 O at 1.84–2.01 Å
P ×4 at 0.0958 0.2743 0.4509; neighbours 4 O at 1.48–1.58 Å
P ×4 at 0.3167 0.6976 0.0367; neighbours 4 O at 1.49–1.58 Å
O ×4 at 0.4288 0.9449 0.6443; neighbours 1 P at 1.52 Å, 1 Fe at 1.87 Å
O ×4 at 0.1936 0.3408 0.8722; neighbours 1 P at 1.48 Å, 1 Fe at 2.01 Å
O ×4 at 0.6167 0.3686 0.4008; neighbours 1 P at 1.49 Å, 1 Fe at 2.00 Å
O ×4 at 0.6754 0.1811 0.6256; neighbours 1 P at 1.53 Å, 1 Fe at 1.86 Å
O ×4 at 0.9231 0.3299 0.9875; neighbours 2 P at 1.58 Å
O ×4 at 0.2631 0.1774 0.1097; neighbours 1 P at 1.54 Å, 1 Fe at 1.84 Å
O ×4 at 0.9931 0.0688 0.8605; neighbours 1 P at 1.53 Å, 1 Fe at 1.89 Å
Volume 117.9 Å³ per formula unit, formation energy -1955 kJ/mol